Relaxed crystal structures (computed, ±5 kJ/mol per atom)

CsAgScF6
Space group C2/c (No. 15), 36 atoms in the conventional cell
Cell: a = 10.628 Å, b = 11.016 Å, c = 7.391 Å, β = 132.06 °
Cs ×4 at 0.5000 0.6310 0.2500
Sc ×4 at 0.7500 0.2500 0.5000
Ag ×4 at 0.5000 0.0000 0.5000
F ×4 at 0.5000 0.7101 0.7500
F ×4 at 0.0000 0.5851 0.7500
F ×8 at 0.7106 0.8944 0.1256
F ×8 at 0.7269 0.8521 0.7606
Volume 160.6 Å³ per formula unit, formation energy -2582 kJ/mol

BaZnSn
Space group P6_3/mmc (No. 194), 6 atoms in the conventional cell
Cell: a = 4.686 Å, c = 9.690 Å
Ba ×2 at 0.0000 0.0000 0.5000
Zn ×2 at 0.6667 0.3333 0.2500
Sn ×2 at 0.3333 0.6667 0.2500
Volume 92.1 Å³ per formula unit, formation energy -184 kJ/mol

Mg14NiB
Space group P-6m2 (No. 187), 16 atoms in the conventional cell
Cell: a = 6.168 Å, c = 9.656 Å
Mg ×3 at 0.9997 0.4999 0.0000
Mg ×3 at 0.9979 0.4989 0.5000
Mg ×6 at 0.1580 0.8420 0.2517
Mg ×2 at 0.6667 0.3333 0.2502
Ni ×1 at 0.0000 0.0000 0.0000
B ×1 at 0.0000 0.0000 0.5000
Volume 318.1 Å³ per formula unit, formation energy 293 kJ/mol

PdP3
Space group Im-3 (No. 204), 32 atoms in the conventional cell
Cell: a = 8.117 Å
P ×24 at 0.0000 0.8644 0.3631
Pd ×8 at 0.2500 0.2500 0.7500
Volume 66.8 Å³ per formula unit, formation energy -104 kJ/mol

MgEr2Nb2O8
Space group P1 (No. 1), 13 atoms in the conventional cell
Cell: a = 5.223 Å, b = 5.583 Å, c = 5.934 Å, α = 81.58 °, β = 87.19 °, γ = 77.27 °
Er ×1 at 0.2131 0.9657 0.0617
Er ×1 at 0.7344 0.0039 0.6446
Mg ×1 at 0.6921 0.4564 0.9281
Nb ×1 at 0.2308 0.4985 0.6283
Nb ×1 at 0.7984 0.5187 0.3810
O ×1 at 0.0670 0.7366 0.8396
O ×1 at 0.0226 0.7807 0.3805
O ×1 at 0.4800 0.3208 0.4248
O ×1 at 0.4545 0.2303 0.8752
O ×1 at 0.5900 0.7298 0.1155
O ×1 at 0.5597 0.6868 0.6249
O ×1 at 0.9617 0.2832 0.6962
O ×1 at 0.9458 0.2885 0.1854
Volume 166.9 Å³ per formula unit, formation energy -3970 kJ/mol

ZnCu3Sb4O12
Space group Imm2 (No. 44), 40 atoms in the conventional cell
Cell: a = 7.726 Å, b = 7.746 Å, c = 7.628 Å
Zn ×2 at 0.0000 0.0000 0.8976
Cu ×2 at 0.5000 0.0000 0.9938
Cu ×2 at 0.5000 0.5000 0.0016
Cu ×2 at 0.0000 0.5000 0.9959
Sb ×8 at 0.2453 0.2432 0.2510
O ×4 at 0.5000 0.2976 0.8153
O ×4 at 0.0000 0.1916 0.7129
O ×4 at 0.2028 0.5000 0.6931
O ×8 at 0.3144 0.7975 0.5041
O ×4 at 0.2651 0.0000 0.8260
Volume 228.3 Å³ per formula unit, formation energy -2337 kJ/mol

NbAsPCl13
Space group Cmc2_1 (No. 36), 64 atoms in the conventional cell
Cell: a = 9.860 Å, b = 15.713 Å, c = 11.316 Å
Nb ×4 at 0.5000 0.2878 0.9986
As ×4 at 0.5000 0.9586 0.6447
P ×4 at 0.5000 0.3683 0.4633
Cl ×8 at 0.3334 0.9512 0.1328
Cl ×4 at 0.5000 0.7475 0.9053
Cl ×4 at 0.5000 0.0553 0.3374
Cl ×8 at 0.1693 0.8505 0.8834
Cl ×8 at 0.1604 0.0734 0.9069
Cl ×4 at 0.5000 0.3666 0.6343
Cl ×8 at 0.6692 0.7751 0.6197
Cl ×4 at 0.5000 0.1672 0.8783
Cl ×4 at 0.5000 0.5926 0.6245
Volume 438.3 Å³ per formula unit, formation energy -1622 kJ/mol

Cu2CdSnTe4
Space group I-42m (No. 121), 16 atoms in the conventional cell
Cell: a = 6.207 Å, c = 12.237 Å
Cd ×2 at 0.5000 0.5000 0.0000
Cu ×4 at 0.0000 0.5000 0.7500
Sn ×2 at 0.0000 0.0000 0.0000
Te ×8 at 0.2530 0.7470 0.6397
Volume 235.7 Å³ per formula unit, formation energy -231 kJ/mol